Crystal structures of LaI3O9 (computed, ±8 kJ/mol)

1) P1, 191.7 Å³ per formula unit, energy above the lowest 224.2 kJ/mol; a = 7.111 Å, b = 7.250 Å, c = 7.610 Å, α = 89.4 °, β = 80.4 °, γ = 82.4 °
   La: 11 O at 2.44–3.35 Å
   I: 2 to 4 O at 1.80–2.41 Å
   O: 1 to 2 I at 1.80–2.41 Å, 0 to 2 La at 2.44–3.35 Å, 0 to 1 O at 1.46 Å

2) P1, 210.5 Å³ per formula unit, energy above the lowest 518.8 kJ/mol; a = 6.642 Å, b = 7.469 Å, c = 8.573 Å, α = 97.4 °, β = 91.4 °, γ = 92.8 °
   La: 9 to 10 O at 2.43–3.21 Å
   I: 1 to 4 O at 1.79–2.40 Å
   O: 0 to 1 O at 1.31–1.47 Å, 0 to 2 La at 2.43–3.21 Å, 0 to 3 I at 1.79–2.40 Å

3) Cc, 198.2 Å³ per formula unit, energy above the lowest 0.0 kJ/mol; a = 12.438 Å, b = 7.057 Å, c = 27.705 Å, β = 102.0 °
   La: 9 to 10 O at 2.42–2.82 Å
   I: 3 O at 1.79–1.84 Å
   O: 1 I at 1.79–1.84 Å, 0 to 2 La at 2.42–2.82 Å


Crystal structures of Ni2La2I (±3 kJ/mol)

1) P-6m2, 128.7 Å³ per formula unit, relative energy 0.0 kJ/mol; a = 4.123 Å, c = 8.744 Å
   La (0.667, 0.333, 0.712): 6 Ni at 3.02 Å, 3 I at 3.46 Å
   Ni (0.000, 0.000, 0.500): 3 Ni at 2.38 Å, 6 La at 3.02 Å
   Ni (0.333, 0.667, 0.500): 3 Ni at 2.38 Å, 6 La at 3.02 Å
   I (0.333, 0.667, 0.000): 6 La at 3.46 Å

2) P6_3/mmc, 128.8 Å³ per formula unit, relative energy 0.4 kJ/mol; a = 4.123 Å, c = 17.496 Å
   La (0.000, 0.000, 0.606): 6 Ni at 3.02 Å, 3 I at 3.47 Å
   Ni (0.667, 0.333, 0.000): 3 Ni at 2.38 Å, 6 La at 3.02 Å
   I (0.667, 0.333, 0.750): 6 La at 3.47 Å


Mixtures of solids and their lowest-energy products at 0 K

5 LaI3 + 2 Pr -> 5 LaI2 + Pr2I5   -0.63 ± 0.4 eV
TlF + 2 ReF7 -> 2 ReF6 + TlF3   -2.19 ± 0.13 eV
HoBr3 + Ce -> Ho + CeBr3   -0.82 ± 0.1 eV


LaI3 + ThI4: no products of lower energy found

Cs2O + Be → 2 Cs + BeO
Formation energies (kJ/mol): Cs2O -339; Be 0; Cs 0; BeO -611.
ΔE = 2×(0) + 1×(-611) − 1×(-339) − 1×(0) = -272 ± 8 kJ/mol

NiSe + Gd2Se3: no products of lower energy found

ZnSe + MgSe: no products of lower energy found

Sm2O3 + Zn: no products of lower energy found

Tb2Te3 + Cr: no products of lower energy found

SbI3 + TbI3: no products of lower energy found

SbF3 + Xe: no products of lower energy found